## Isostructural EH, E = Li, Na and Cs, Fm-3m (No. 225) (calculated, from a machine-learned potential, ±0.05 eV/atom)

compound,a (Å),volume per formula unit (Å³),E–H distance (Å),formation energy (eV/atom)
LiH,3.980,15.8,1.99,−0.474
NaH,4.791,27.5,2.40,−0.277
CsH,6.280,61.9,3.14,−0.249

---

## Relaxed crystal structures (±1.2 kcal/mol per atom)

### InH4PO6
Space group Pbca (No. 61), 96 atoms in the conventional cell
Cell: a = 8.770 Å, b = 10.126 Å, c = 10.330 Å
In ×8 at 0.1509 0.6739 0.1303
P ×8 at 0.0316 0.3594 0.1518
H ×8 at 0.3074 0.4645 0.0607
H ×8 at 0.3708 0.5718 0.9636
H ×8 at 0.1986 0.6700 0.3785
H ×8 at 0.3349 0.5737 0.3292
O ×8 at 0.3431 0.5562 0.0531
O ×8 at 0.2284 0.6025 0.3152
O ×8 at 0.9909 0.8056 0.2112
O ×8 at 0.0817 0.7106 0.9393
O ×8 at 0.3031 0.8352 0.1074
O ×8 at 0.0022 0.5089 0.1456
Volume 114.7 Å³ per formula unit, formation energy -485 kcal/mol

---

### RbInH8S2O12
Space group P2_1/c (No. 14), 96 atoms in the conventional cell
Cell: a = 10.549 Å, b = 10.716 Å, c = 9.185 Å, β = 102.36 °
Rb ×4 at 0.8186 0.2409 0.4647
In ×4 at 0.7916 0.6346 0.4039
H ×4 at 0.8933 0.6262 0.9405
H ×4 at 0.5818 0.4095 0.9604
H ×4 at 0.5901 0.4713 0.3081
H ×4 at 0.5868 0.3044 0.6803
H ×4 at 0.6424 0.5321 0.9244
H ×4 at 0.3317 0.5809 0.3256
H ×4 at 0.6694 0.0185 0.6817
H ×4 at 0.9060 0.8208 0.6053
S ×4 at 0.9710 0.5155 0.7179
S ×4 at 0.6067 0.6946 0.6403
O ×4 at 0.6491 0.4697 0.0017
O ×4 at 0.7360 0.7583 0.2209
O ×4 at 0.3288 0.6707 0.3342
O ×4 at 0.1271 0.4921 0.4270
O ×4 at 0.0591 0.4047 0.7166
O ×4 at 0.0432 0.6306 0.7284
O ×4 at 0.4215 0.4232 0.2931
O ×4 at 0.9055 0.0033 0.3403
O ×4 at 0.6208 0.6729 0.4838
O ×4 at 0.8961 0.7029 0.0008
O ×4 at 0.5065 0.7864 0.6418
O ×4 at 0.6783 0.4814 0.2917
Volume 253.5 Å³ per formula unit, formation energy -827 kcal/mol

---

### InH11S2O13
Space group P2_1/c (No. 14), 108 atoms in the conventional cell
Cell: a = 10.313 Å, b = 10.624 Å, c = 9.241 Å, β = 101.25 °
In ×4 at 0.2853 0.3610 0.9091
H ×4 at 0.4055 0.3225 0.6109
H ×4 at 0.4011 0.1264 0.9467
H ×4 at 0.3664 0.7016 0.9222
H ×4 at 0.2865 0.7844 0.5666
H ×4 at 0.2969 0.8347 0.9599
H ×4 at 0.1800 0.5216 0.6808
H ×4 at 0.1795 0.9133 0.6729
H ×4 at 0.1651 0.0129 0.9214
H ×4 at 0.1280 0.7819 0.6994
H ×4 at 0.0812 0.5205 0.7915
H ×4 at 0.0989 0.8890 0.9502
S ×4 at 0.4770 0.0175 0.7067
S ×4 at 0.0996 0.1834 0.6498
O ×4 at 0.4445 0.6290 0.8039
O ×4 at 0.4423 0.4003 0.7976
O ×4 at 0.3651 0.0094 0.5763
O ×4 at 0.4253 0.0106 0.8413
O ×4 at 0.3675 0.1908 0.0072
O ×4 at 0.3423 0.7570 0.9992
O ×4 at 0.2273 0.2380 0.7255
O ×4 at 0.1709 0.5545 0.4930
O ×4 at 0.2042 0.8251 0.6766
O ×4 at 0.1749 0.5118 0.7854
O ×4 at 0.0820 0.0601 0.7149
O ×4 at 0.1094 0.3334 0.9921
O ×4 at 0.9900 0.2668 0.6585
Volume 248.3 Å³ per formula unit, formation energy -832 kcal/mol

---

### In2H10S3O17
Space group P-1 (No. 2), 64 atoms in the conventional cell
Cell: a = 5.667 Å, b = 10.751 Å, c = 11.375 Å, α = 88.69 °, β = 88.61 °, γ = 79.38 °
In ×2 at 0.4084 0.3841 0.2561
In ×1 at 0.0000 0.0000 0.5000
In ×1 at 0.0000 0.0000 0.0000
H ×2 at 0.6238 0.5493 0.3928
H ×2 at 0.8511 0.3840 0.6915
H ×2 at 0.6502 0.1847 0.9076
H ×2 at 0.7576 0.3927 0.0723
H ×2 at 0.3731 0.4669 0.8969
H ×2 at 0.5769 0.1823 0.5612
H ×2 at 0.4034 0.9490 0.3694
H ×2 at 0.1280 0.6128 0.1674
H ×2 at 0.7014 0.4102 0.4431
H ×2 at 0.3426 0.9409 0.1604
S ×2 at 0.3016 0.9124 0.7473
S ×2 at 0.7916 0.7302 0.9921
S ×2 at 0.1312 0.2910 0.4940
O ×2 at 0.4006 0.5381 0.6145
O ×2 at 0.2175 0.5751 0.2359
O ×2 at 0.3577 0.5566 0.8741
O ×2 at 0.1393 0.3666 0.3839
O ×2 at 0.2224 0.2941 0.1351
O ×2 at 0.1630 0.1566 0.4614
O ×2 at 0.1046 0.6677 0.4502
O ×2 at 0.4912 0.0260 0.2489
O ×2 at 0.0278 0.6665 0.0321
O ×2 at 0.7903 0.1094 0.1327
O ×2 at 0.7631 0.8690 0.0069
O ×2 at 0.8908 0.0096 0.3205
O ×2 at 0.6348 0.2127 0.3088
O ×2 at 0.6736 0.6936 0.4289
O ×2 at 0.6673 0.0959 0.5670
O ×2 at 0.5966 0.6878 0.0587
O ×2 at 0.7590 0.1098 0.8784
Volume 340.4 Å³ per formula unit, formation energy -1065 kcal/mol

---

### InHSeO4
Space group Pna2_1 (No. 33), 28 atoms in the conventional cell
Cell: a = 11.748 Å, b = 4.726 Å, c = 6.275 Å
In ×4 at 0.0121 0.4999 0.9728
H ×4 at 0.8809 0.9863 0.0908
Se ×4 at 0.8103 0.9841 0.7474
O ×4 at 0.9256 0.7649 0.7281
O ×4 at 0.8610 0.1475 0.9881
O ×4 at 0.3372 0.2689 0.5689
O ×4 at 0.9197 0.6841 0.2106
Volume 87.1 Å³ per formula unit, formation energy -193 kcal/mol

---

### RbInH3
Space group Fm-3m (No. 225), 40 atoms in the conventional cell
Cell: a = 8.494 Å
Rb ×8 at 0.2500 0.2500 0.7500
In ×4 at 0.0000 0.5000 0.0000
In ×4 at 0.0000 0.5000 0.5000
H ×24 at 0.2542 0.0000 0.0000
Volume 76.6 Å³ per formula unit, formation energy 4 kcal/mol
Same arrangement of atoms: KInBr3, RbInCl3, KTlI3, CsInBr3

---

### Li3IrH6
Space group Pnma (No. 62), 40 atoms in the conventional cell
Cell: a = 8.416 Å, b = 4.714 Å, c = 8.435 Å
Li ×4 at 0.0409 0.2500 0.1309
Li ×4 at 0.3972 0.2500 0.0237
Li ×4 at 0.2291 0.2500 0.7424
H ×8 at 0.3443 0.4977 0.4705
H ×8 at 0.1036 0.4937 0.3235
H ×4 at 0.1135 0.2500 0.5592
H ×4 at 0.3310 0.2500 0.2349
Ir ×4 at 0.2246 0.2500 0.3977
Volume 83.7 Å³ per formula unit, formation energy -108 kcal/mol

---

### LiMgIrH6
Space group P-43m (No. 215), 36 atoms in the conventional cell
Cell: a = 6.591 Å
Li ×3 at 0.5000 0.5000 0.0000
Li ×1 at 0.5000 0.5000 0.5000
Mg ×1 at 0.0000 0.0000 0.0000
Mg ×3 at 0.5000 0.0000 0.0000
H ×12 at 0.2499 0.2499 0.0075
H ×12 at 0.5076 0.2481 0.2481
Ir ×4 at 0.7576 0.2424 0.2424
Volume 71.6 Å³ per formula unit, formation energy -87 kcal/mol

---

## Isostructural QH, Q = Ti, Cr, Co and Ni, Fm-3m (No. 225) (±0.05 eV/atom)

compound	a (Å)	Q–H distance (Å)	formation energy (eV/atom)
TiH	4.174	2.09	-0.314
CrH	3.815	1.91	0.027
CoH	3.694	1.85	0.074
NiH	3.697	1.85	-0.026

---

## H2 polymorphs (±0.3 kcal/mol)

A) P6/mmm, 11.4 Å³ per formula unit, energy above the lowest 24.3 kcal/mol; a = 2.590 Å, c = 0.978 Å

B) C2/m, 31.4 Å³ per formula unit, energy above the lowest 0.2 kcal/mol; a = 5.623 Å, b = 3.370 Å, c = 6.639 Å, β = 90.1 °
   H: 0 to 1 H at 0.73 Å

C) P1, 24.7 Å³ per formula unit, energy above the lowest 0.0 kcal/mol; a = 4.636 Å, b = 4.697 Å, c = 9.074 Å, α = 90.2 °, β = 90.0 °, γ = 90.4 °
   H: 1 H at 0.74 Å

D) I4/mmm, 26.6 Å³ per formula unit, energy above the lowest 0.1 kcal/mol; a = 3.749 Å, c = 3.786 Å
   H: 1 H at 0.74 Å

E) P-1, 11.4 Å³ per formula unit, energy above the lowest 24.3 kcal/mol; a = 0.978 Å, b = 2.590 Å, c = 2.606 Å, α = 60.2 °, β = 83.8 °, γ = 89.4 °

F) I4/mmm, 26.0 Å³ per formula unit, energy above the lowest 0.1 kcal/mol; a = 3.439 Å, c = 4.393 Å
   H: 1 H at 0.74 Å

---

## Isostructural XH3, X = La, Ce, Pm, Sm and Yb, Fm-3m (No. 225) (±5 kJ/mol per atom)

compound  a (Å)  volume per formula unit (Å³)  energy of formation (kJ/mol)
LaH3      5.530  42.3                          −239
CeH3      5.424  39.9                          −233
PmH3      5.285  36.9                          −238
SmH3      5.242  36.0                          −230
YbH3      5.001  31.3                          −169

---

## Isostructural XH2, X = Sc, Y and La, Fm-3m (No. 225) (±0.05 eV/atom)

| compound | a (Å) | volume per formula unit (Å³) | X–H distance (Å) | energy of formation (eV/atom) |
| --- | --- | --- | --- | --- |
| ScH2 | 4.729 | 26.4 | 2.05 | -0.722 |
| YH2 | 5.156 | 34.3 | 2.23 | -0.786 |
| LaH2 | 5.622 | 44.4 | 2.43 | -0.689 |

---

## Relaxed crystal structures (±0.07 eV per atom)

### Rb3PtH5
Space group P4/mbm (No. 127), 18 atoms in the conventional cell
Cell: a = 7.638 Å, c = 5.893 Å
Rb ×2 at 0.0000 0.0000 0.0000
Rb ×4 at 0.6850 0.1850 0.5000
H ×2 at 0.0000 0.0000 0.5000
H ×8 at 0.1089 0.6089 0.8049
Pt ×2 at 0.0000 0.5000 0.0000
Volume 171.9 Å³ per formula unit, formation energy -3.17 eV per formula unit
Same arrangement of atoms: K3PdH5, Cs3PtH5, K3PtH5, Rb3PdH5

### Pu3H
Space group C2/m (No. 12), 16 atoms in the conventional cell
Cell: a = 14.667 Å, b = 3.383 Å, c = 6.792 Å, β = 103.23 °
Pu ×4 at 0.8355 0.5000 0.6645
Pu ×4 at 0.6659 0.0000 0.8284
Pu ×2 at 0.5000 0.5000 0.5000
Pu ×2 at 0.5000 0.5000 0.0000
H ×4 at 0.8340 0.0000 0.9167
Volume 82.0 Å³ per formula unit, formation energy -0.54 eV per formula unit

### RbHS
Space group Cm (No. 8), 6 atoms in the conventional cell
Cell: a = 7.310 Å, b = 5.111 Å, c = 4.488 Å, β = 114.54 °
Rb ×2 at 0.8330 0.5000 0.6638
H ×2 at 0.4667 0.5000 0.0382
S ×2 at 0.3300 0.5000 0.1660
Volume 76.2 Å³ per formula unit, formation energy -2.76 eV per formula unit

### RbHS
Space group P2_1/m (No. 11), 6 atoms in the conventional cell
Cell: a = 4.517 Å, b = 5.067 Å, c = 6.800 Å, β = 101.33 °
Rb ×2 at 0.2321 0.2500 0.2621
H ×2 at 0.5216 0.2500 0.8958
S ×2 at 0.2628 0.2500 0.7593
Volume 76.3 Å³ per formula unit, formation energy -2.77 eV per formula unit

### Rb2ZnH4
Space group Pnma (No. 62), 28 atoms in the conventional cell
Cell: a = 8.022 Å, b = 5.955 Å, c = 10.475 Å
Rb ×4 at 0.6602 0.2500 0.5944
Rb ×4 at 0.9835 0.2500 0.3135
Zn ×4 at 0.7405 0.2500 0.9177
H ×8 at 0.8167 0.4780 0.8471
H ×4 at 0.5339 0.2500 0.9071
H ×4 at 0.3064 0.2500 0.4310
Volume 125.1 Å³ per formula unit, formation energy -2.02 eV per formula unit

### Rb3ZnH5
Space group I4/mcm (No. 140), 36 atoms in the conventional cell
Cell: a = 7.736 Å, c = 11.548 Å
Rb ×8 at 0.1789 0.6789 0.0000
Rb ×4 at 0.5000 0.5000 0.2500
Zn ×4 at 0.0000 0.5000 0.2500
H ×16 at 0.1228 0.6228 0.3357
H ×4 at 0.5000 0.5000 0.5000
Volume 172.8 Å³ per formula unit, formation energy -2.51 eV per formula unit
Same arrangement of atoms: Cs3CoCl5, K3BeF5, Ba3SiO5, Cs3ZnH5

### H3S
Space group R3m (No. 160), 12 atoms in the conventional cell
Cell: a = 5.629 Å, c = 3.368 Å
H ×9 at 0.2160 0.7840 0.0547
S ×3 at 0.3333 0.6667 0.3148
Volume 30.8 Å³ per formula unit, formation energy 1.87 eV per formula unit

### H2S
Space group Ibca (No. 73), 48 atoms in the conventional cell
Cell: a = 8.279 Å, b = 8.280 Å, c = 10.258 Å
H ×16 at 0.5718 0.0890 0.6866
H ×16 at 0.1616 0.6594 0.4364
S ×8 at 0.7500 0.2301 0.5000
S ×8 at 0.5387 0.0000 0.2500
Volume 44.0 Å³ per formula unit, formation energy -0.56 eV per formula unit

---

## Isostructural JH2, J = Pr, Nd, Gd and Tb, Fm-3m (No. 225) (±0.05 eV per atom)

- PrH2: a 5.461 Å, J–H distance 2.36 Å, energy of formation -2.04 eV per formula unit
- NdH2: a 5.409 Å, J–H distance 2.34 Å, energy of formation -2.10 eV per formula unit
- GdH2: a 5.252 Å, J–H distance 2.27 Å, energy of formation -2.16 eV per formula unit
- TbH2: a 5.194 Å, J–H distance 2.25 Å, energy of formation -2.23 eV per formula unit